## Crystal structures (calculated, ±0.05 eV/atom)

Fe13Co3
Space group P4/mmm (No. 123), 16 atoms in the conventional cell
Cell: a = 5.683 Å, c = 5.681 Å
Fe ×2 at 0.0000 0.5000 0.5000; neighbours 12 Fe at 2.46–2.84 Å, 2 Co at 2.84 Å
Fe ×8 at 0.2493 0.7507 0.7509; neighbours 3 Co at 2.45 Å, 11 Fe at 2.46–2.85 Å
Fe ×1 at 0.5000 0.5000 0.5000; neighbours 12 Fe at 2.47–2.84 Å, 2 Co at 2.84 Å
Fe ×2 at 0.0000 0.5000 0.0000; neighbours 10 Fe at 2.46–2.84 Å, 4 Co at 2.84 Å
Co ×1 at 0.5000 0.5000 0.0000; neighbours 14 Fe at 2.46–2.84 Å
Co ×1 at 0.0000 0.0000 0.5000; neighbours 12 Fe at 2.46–2.84 Å, 2 Co at 2.84 Å
Co ×1 at 0.0000 0.0000 0.0000; neighbours 12 Fe at 2.45–2.84 Å, 2 Co at 2.84 Å
Volume 183.5 Å³ per formula unit, formation energy -0.052 eV/atom

---

FeCo3
Space group P4/mmm (No. 123), 4 atoms in the conventional cell
Cell: a = 2.496 Å, c = 7.083 Å
Fe ×1 at 0.5000 0.5000 0.0000; neighbours 8 Fe at 2.50–3.53 Å, 8 Co at 2.54 Å
Co ×2 at 0.0000 0.0000 0.7430; neighbours 9 Co at 2.47–3.44 Å, 4 Fe at 2.54 Å
Co ×1 at 0.5000 0.5000 0.5000; neighbours 12 Co at 2.47–2.50 Å
Volume 44.1 Å³ per formula unit, formation energy -0.005 eV/atom

---

FeCo
Space group Pm-3m (No. 221), 2 atoms in the conventional cell
Cell: a = 2.836 Å
Fe ×1 at 0.5000 0.5000 0.5000; neighbours 8 Co at 2.46 Å, 6 Fe at 2.84 Å
Co ×1 at 0.0000 0.0000 0.0000; neighbours 8 Fe at 2.46 Å, 6 Co at 2.84 Å
Volume 22.8 Å³ per formula unit, formation energy -0.110 eV/atom
Same arrangement of atoms: YbRh, VOs, YIr, TiTc

---

FeCoGa2
Space group P4/mmm (No. 123), 4 atoms in the conventional cell
Cell: a = 2.875 Å, c = 5.783 Å
Ga ×2 at 0.5000 0.5000 0.2485; neighbours 4 Co at 2.49 Å, 4 Fe at 2.50 Å, 6 Ga at 2.87–2.91 Å
Fe ×1 at 0.0000 0.0000 0.5000; neighbours 8 Ga at 2.50 Å, 4 Fe at 2.87 Å, 2 Co at 2.89 Å
Co ×1 at 0.0000 0.0000 0.0000; neighbours 8 Ga at 2.49 Å, 4 Co at 2.87 Å, 2 Fe at 2.89 Å
Volume 47.8 Å³ per formula unit, formation energy -0.189 eV/atom
Same arrangement of atoms: Ti2RePt, MnRh2Al, HfTiRu2, LiPt2Zn

---

MnFeCoGa
Space group F-43m (No. 216), 16 atoms in the conventional cell
Cell: a = 5.745 Å
Mn ×4 at 0.7500 0.7500 0.7500; neighbours 4 Fe at 2.49 Å, 4 Co at 2.49 Å, 6 Ga at 2.87 Å
Ga ×4 at 0.2500 0.2500 0.2500; neighbours 4 Co at 2.49 Å, 4 Fe at 2.49 Å, 6 Mn at 2.87 Å
Fe ×4 at 0.5000 0.0000 0.0000; neighbours 4 Ga at 2.49 Å, 4 Mn at 2.49 Å, 6 Co at 2.87 Å
Co ×4 at 0.5000 0.0000 0.5000; neighbours 4 Mn at 2.49 Å, 4 Ga at 2.49 Å, 6 Fe at 2.87 Å
Volume 47.4 Å³ per formula unit, formation energy -0.154 eV/atom
Same arrangement of atoms: LiMgPdSb, LiMgAuSn, MnFeCoGe, LiMgPtSn

---

ScFe3Co8Ga4
Space group R-3m (No. 166), 48 atoms in the conventional cell
Cell: a = 4.070 Å, c = 40.050 Å
Sc ×3 at 0.3333 0.6667 0.6667; neighbours 8 Co at 2.53–2.61 Å, 6 Ga at 2.92 Å, 6 Sc at 4.07 Å
Ga ×6 at 0.3333 0.6667 0.7927; neighbours 8 Co at 2.44–2.49 Å, 6 Fe at 2.86 Å
Ga ×6 at 0.6667 0.3333 0.7099; neighbours 8 Co at 2.48–2.68 Å, 3 Fe at 2.88 Å, 3 Sc at 2.92 Å
Fe ×6 at 0.3333 0.6667 0.9153; neighbours 8 Co at 2.45–2.49 Å, 6 Ga at 2.87 Å
Fe ×3 at 0.6667 0.3333 0.8333; neighbours 8 Co at 2.46–2.49 Å, 6 Ga at 2.86 Å
Co ×6 at 0.0000 0.0000 0.8127; neighbours 4 Ga at 2.45–2.48 Å, 4 Fe at 2.46–2.49 Å, 6 Co at 2.86 Å
Co ×6 at 0.3333 0.6667 0.7318; neighbours 4 Ga at 2.44–2.51 Å, 3 Fe at 2.48 Å, 1 Sc at 2.61 Å, 6 Co at 2.85–2.88 Å
Co ×6 at 0.3333 0.6667 0.9764; neighbours 1 Fe at 2.45 Å, 4 Ga at 2.48–2.68 Å, 3 Sc at 2.53 Å, 6 Co at 2.88–3.01 Å
Co ×6 at 0.6667 0.3333 0.8947; neighbours 4 Fe at 2.46–2.49 Å, 4 Ga at 2.48 Å, 6 Co at 2.85–2.86 Å
Volume 191.5 Å³ per formula unit, formation energy -0.309 eV/atom

---

Fe4Co8GaSi3
Space group R-3m (No. 166), 48 atoms in the conventional cell
Cell: a = 3.990 Å, c = 39.100 Å
Ga ×3 at 0.0000 0.0000 0.0000; neighbours 8 Co at 2.46–2.51 Å, 6 Fe at 2.82 Å
Fe ×6 at 0.0000 0.0000 0.1254; neighbours 8 Co at 2.39–2.44 Å, 6 Si at 2.81 Å
Fe ×6 at 0.3333 0.6667 0.2917; neighbours 8 Co at 2.42–2.50 Å, 3 Ga at 2.82 Å, 3 Si at 2.83 Å
Co ×6 at 0.6667 0.3333 0.1459; neighbours 4 Fe at 2.43 Å, 4 Si at 2.43 Å, 6 Co at 2.81 Å
Co ×6 at 0.3333 0.6667 0.2287; neighbours 4 Si at 2.43–2.45 Å, 4 Fe at 2.44–2.46 Å, 6 Co at 2.79–2.81 Å
Co ×6 at 0.0000 0.0000 0.3110; neighbours 1 Si at 2.40 Å, 4 Fe at 2.42–2.50 Å, 3 Ga at 2.46 Å, 6 Co at 2.83–2.89 Å
Co ×6 at 0.0000 0.0000 0.0642; neighbours 4 Fe at 2.39–2.47 Å, 3 Si at 2.42 Å, 1 Ga at 2.51 Å, 6 Co at 2.79–2.83 Å
Si ×6 at 0.6667 0.3333 0.0836; neighbours 8 Co at 2.40–2.45 Å, 6 Fe at 2.82 Å
Si ×3 at 0.3333 0.6667 0.1667; neighbours 8 Co at 2.43–2.44 Å, 6 Fe at 2.81 Å
Volume 179.7 Å³ per formula unit, formation energy -0.340 eV/atom

---

Fe4Co8Ga3Si
Space group R-3m (No. 166), 48 atoms in the conventional cell
Cell: a = 4.015 Å, c = 39.355 Å
Ga ×6 at 0.3333 0.6667 0.4171; neighbours 8 Co at 2.46–2.50 Å, 6 Fe at 2.83 Å
Ga ×3 at 0.6667 0.3333 0.3333; neighbours 8 Co at 2.46 Å, 6 Fe at 2.84 Å
Fe ×6 at 0.0000 0.0000 0.6248; neighbours 8 Co at 2.46–2.53 Å, 6 Ga at 2.84 Å
Fe ×6 at 0.3333 0.6667 0.5418; neighbours 8 Co at 2.41–2.48 Å, 3 Ga at 2.83 Å, 3 Si at 2.84 Å
Co ×6 at 0.3333 0.6667 0.6038; neighbours 4 Fe at 2.44–2.46 Å, 4 Ga at 2.46–2.48 Å, 6 Co at 2.85–2.88 Å
Co ×6 at 0.3333 0.6667 0.3543; neighbours 4 Ga at 2.46 Å, 4 Fe at 2.46 Å, 6 Co at 2.84 Å
Co ×6 at 0.6667 0.3333 0.5195; neighbours 4 Fe at 2.41–2.48 Å, 3 Si at 2.44 Å, 1 Ga at 2.50 Å, 6 Co at 2.78–2.83 Å
Co ×6 at 0.0000 0.0000 0.4395; neighbours 1 Si at 2.38 Å, 4 Fe at 2.43–2.53 Å, 3 Ga at 2.48 Å, 6 Co at 2.83–2.88 Å
Si ×3 at 0.0000 0.0000 0.5000; neighbours 8 Co at 2.38–2.44 Å, 6 Fe at 2.84 Å
Volume 183.1 Å³ per formula unit, formation energy -0.303 eV/atom